# Lowest-energy products of mixtures of solids, 0 K (calculated)

ZnBr2 + 2 Rb ⟶ Zn + 2 RbBr
Formation energies (kJ/mol): ZnBr2 -320.4; Rb 0.0; Zn 0.0; RbBr -388.6.
ΔE = 1×(0.0) + 2×(-388.6) − 1×(-320.4) − 2×(0.0) ≈ -457 ± 10 kJ/mol

Al2Se3 + Cr2Se3: no products of lower energy found


TcI4 + 4 K ⟶ Tc + 4 KI   -13.02 ± 0.18 eV
9 YbBr3 + 4 Nd ⟶ Nd4Br9 + 9 YbBr2   -17.20 ± 0.8 eV
Ce2O3 + Mn: no products of lower energy found
RbF + SrF2: no products of lower energy found
3 AgCl + Dy ⟶ 3 Ag + DyCl3   -6.53 ± 0.14 eV
4 GeSe + 2 Sn ⟶ 3 Ge + GeSe2 + 2 SnSe   -1.01 ± 0.4 eV
PdI2 + EuI2: no products of lower energy found
ZnI2 + Pt: no products of lower energy found
2 UF6 + 3 Th ⟶ 2 U + 3 ThF4   -19.42 ± 0.3 eV
Y2O3 + Eu: no products of lower energy found


Sc2Se3 + Sn: no products of lower energy found
Sb2Te3 + HgTe: no products of lower energy found
SmI3 + MgI2: no products of lower energy found
ZrCl4 + ZnCl2: no products of lower energy found
YCl3 + PaCl5: no products of lower energy found
MnO + 2 BaO ⟶ Ba2MnO3   -0.22 ± 0.1 eV
3 PmCl3 + Er ⟶ ErCl3 + 3 PmCl2   -1.74 ± 0.3 eV
Zn3N2 + SmN: no products of lower energy found


HoF3 + SmF3: no products of lower energy found
ZrTe2 + 7 In2Te3 = 2 In7Te10 + ZrTe3   -0.22 ± 1.1 eV